## Li7Fe7SiO16 polymorphs (computed, ±5 kcal/mol)

A) P1, 349.1 Å³ per formula unit, relative energy 46.8 kcal/mol
   Li: 4 O at 1.83–2.37 Å
   Fe: 4 O at 1.74–2.09 Å
   Si: 4 O at 1.60–1.68 Å
   O: 0 to 1 Si at 1.60–1.68 Å, 1 to 2 Li at 1.83–2.37 Å, 1 to 2 Fe at 1.74–2.09 Å

B) C222, 272.0 Å³ per formula unit, relative energy 0.0 kcal/mol
   Li: 6 O at 1.96–2.35 Å
   Fe: 6 O at 1.97–2.06 Å
   Si: 6 O at 1.76–1.84 Å
   O: 0 to 1 Si at 1.76–1.84 Å, 2 to 3 Li at 1.96–2.35 Å, 2 to 3 Fe at 1.97–2.06 Å

C) P1, 347.3 Å³ per formula unit, relative energy 1.1 kcal/mol
   Li: 4 O at 1.91–2.17 Å
   Fe: 4 O at 1.81–1.96 Å
   Si: 4 O at 1.62–1.65 Å
   O: 1 to 2 Fe at 1.81–1.96 Å, 1 to 2 Li at 1.91–2.17 Å, 0 to 1 Si at 1.62–1.65 Å

---

## LiFe3SiPO8 polymorphs (±2 kcal/mol)

1) P2_1/m, 147.2 Å³ per formula unit, relative energy 0.0 kcal/mol; a = 4.742 Å, b = 6.010 Å, c = 10.329 Å, β = 90.5 °
   Li: 6 O at 2.07–2.19 Å
   Fe: 6 O at 2.03–2.26 Å
   Si: 4 O at 1.62–1.65 Å
   P: 4 O at 1.52–1.55 Å
   O: 0 to 1 Si at 1.62–1.65 Å, 1 to 3 Fe at 2.03–2.26 Å, 0 to 1 P at 1.52–1.55 Å, 0 to 2 Li at 2.07–2.19 Å

2) Pc, 152.3 Å³ per formula unit, relative energy 34.3 kcal/mol; a = 5.460 Å, b = 6.673 Å, c = 9.982 Å, β = 123.1 °
   Li: 5 O at 1.98–2.37 Å
   Fe: 4 to 5 O at 1.95–2.19 Å
   Si: 4 O at 1.64–1.66 Å
   P: 4 O at 1.51–1.56 Å
   O: 0 to 1 Si at 1.64–1.66 Å, 1 to 3 Fe at 1.95–2.19 Å, 0 to 1 Li at 1.98–2.37 Å, 0 to 1 P at 1.51–1.56 Å

---

## XFe2Si2 (I4/mmm), X = Ce, Pr, Nd, Sm, Eu, Gd, Tb, Dy, Ho, Er, Tm, Yb and Lu (±5 kJ/mol per atom)

compound,a (Å),c (Å),volume per formula unit (Å³),formation energy from the elements (kJ/mol)
CeFe2Si2,4.014,9.591,77.3,-310
PrFe2Si2,4.016,9.778,78.8,-291
NdFe2Si2,4.001,9.768,78.2,-292
SmFe2Si2,3.980,9.698,76.8,-295
EuFe2Si2,3.977,9.781,77.3,-205
GdFe2Si2,3.954,9.721,76.0,-297
TbFe2Si2,3.941,9.668,75.1,-302
DyFe2Si2,3.931,9.659,74.6,-303
HoFe2Si2,3.915,9.688,74.2,-301
ErFe2Si2,3.902,9.697,73.8,-301
TmFe2Si2,3.897,9.674,73.4,-297
YbFe2Si2,3.889,9.764,73.8,-234
LuFe2Si2,3.879,9.682,72.8,-295

---

## Crystal structures (±3 kJ/mol per atom)

### Li3FeSi2O7
Space group Pnma (No. 62), 52 atoms in the conventional cell
Cell: a = 8.860 Å, b = 12.197 Å, c = 4.930 Å
Li ×8 at 0.8295 0.0940 0.5286; neighbours 3 O at 1.93–2.03 Å
Li ×4 at 0.5156 0.2500 0.5214; neighbours 5 O at 2.04–2.19 Å
Fe ×4 at 0.5000 0.0000 0.5000; neighbours 6 O at 1.93–2.11 Å
Si ×8 at 0.8184 0.6307 0.5041; neighbours 4 O at 1.60–1.66 Å
O ×8 at 0.3600 0.1285 0.5713; neighbours 1 Si at 1.62 Å, 1 Fe at 2.03 Å, 2 Li at 2.03 Å
O ×4 at 0.1131 0.2500 0.6029; neighbours 2 Si at 1.66 Å, 1 Li at 2.04 Å
O ×8 at 0.1053 0.0339 0.6684; neighbours 1 Si at 1.60 Å, 1 Fe at 1.93 Å, 1 Li at 1.93 Å
O ×8 at 0.3571 0.6187 0.6769; neighbours 1 Si at 1.62 Å, 2 Li at 1.96–2.19 Å, 1 Fe at 2.11 Å
Volume 133.2 Å³ per formula unit, formation energy −3271 kJ/mol

### Li4Fe2Si4O13
Space group Pna2_1 (No. 33), 92 atoms in the conventional cell
Cell: a = 13.924 Å, b = 4.925 Å, c = 13.756 Å
Li ×4 at 0.4741 0.3140 0.7847; neighbours 4 O at 1.92–2.21 Å
Li ×4 at 0.3751 0.8286 0.0823; neighbours 3 O at 1.92–2.08 Å
Li ×4 at 0.3737 0.8672 0.8857; neighbours 4 O at 1.94–2.31 Å
Li ×4 at 0.2768 0.2406 0.1608; neighbours 4 O at 1.86–2.07 Å
Fe ×4 at 0.4146 0.1358 0.3700; neighbours 6 O at 1.94–2.08 Å
Fe ×4 at 0.3376 0.3089 0.5834; neighbours 6 O at 1.90–2.28 Å
Si ×4 at 0.4769 0.3670 0.9950; neighbours 4 O at 1.59–1.68 Å
Si ×4 at 0.4458 0.8060 0.6832; neighbours 4 O at 1.60–1.65 Å
Si ×4 at 0.3025 0.6422 0.2712; neighbours 4 O at 1.60–1.65 Å
Si ×4 at 0.2757 0.3375 0.9579; neighbours 4 O at 1.60–1.68 Å
O ×4 at 0.4767 0.1058 0.9268; neighbours 1 Si at 1.59 Å, 2 Li at 1.94–2.21 Å, 1 Fe at 2.08 Å
O ×4 at 0.4742 0.7200 0.7934; neighbours 1 Si at 1.62 Å, 2 Li at 2.00–2.02 Å, 1 Fe at 2.00 Å
O ×4 at 0.4661 0.2862 0.1097; neighbours 2 Si at 1.63–1.65 Å
O ×4 at 0.4366 0.4200 0.4790; neighbours 1 Si at 1.61 Å, 2 Fe at 2.06 Å
O ×4 at 0.4310 0.1278 0.6681; neighbours 1 Si at 1.61 Å, 1 Li at 1.94 Å, 1 Fe at 1.96 Å
O ×4 at 0.3966 0.8225 0.2868; neighbours 1 Si at 1.60 Å, 1 Li at 1.92 Å, 1 Fe at 1.94 Å
O ×4 at 0.3736 0.5319 0.9746; neighbours 2 Si at 1.68 Å, 2 Li at 2.06–2.08 Å
O ×4 at 0.3517 0.6370 0.6550; neighbours 1 Si at 1.60 Å, 1 Li at 1.86 Å, 1 Fe at 1.90 Å
O ×4 at 0.3176 0.3250 0.2945; neighbours 1 Si at 1.61 Å, 1 Fe at 1.94 Å, 1 Li at 1.97 Å
O ×4 at 0.3165 0.0290 0.4754; neighbours 1 Si at 1.61 Å, 2 Fe at 2.05 Å
O ×4 at 0.2848 0.2458 0.8436; neighbours 2 Si at 1.64 Å, 1 Li at 2.31 Å
O ×4 at 0.2721 0.6605 0.1574; neighbours 1 Si at 1.62 Å, 2 Li at 1.95–2.07 Å, 1 Fe at 1.98 Å
O ×4 at 0.2838 0.0723 0.0248; neighbours 1 Si at 1.60 Å, 2 Li at 1.92–2.05 Å, 1 Fe at 2.28 Å
Volume 235.8 Å³ per formula unit, formation energy −5899 kJ/mol

### LiFeSi4O10
Space group P2/c (No. 13), 32 atoms in the conventional cell
Cell: a = 7.730 Å, b = 5.159 Å, c = 11.889 Å, β = 112.61 °
Li ×2 at 0.5000 0.2497 0.2500; neighbours 4 O at 1.91 Å
Fe ×2 at 0.5000 0.7497 0.2500; neighbours 4 O at 1.85 Å
Si ×4 at 0.2066 0.4694 0.0005; neighbours 4 O at 1.60 Å
Si ×4 at 0.7933 0.0308 0.1472; neighbours 4 O at 1.60 Å
O ×2 at 0.0000 0.5000 0.0000; neighbours 2 Si at 1.60 Å
O ×4 at 0.3612 0.5090 0.1357; neighbours 1 Si at 1.61 Å, 1 Fe at 1.85 Å, 1 Li at 1.91 Å
O ×4 at 0.6387 0.9903 0.2051; neighbours 1 Si at 1.61 Å, 1 Fe at 1.85 Å, 1 Li at 1.91 Å
O ×4 at 0.7667 0.8207 0.0412; neighbours 2 Si at 1.61 Å
O ×4 at 0.7659 0.3209 0.0921; neighbours 2 Si at 1.61 Å
O ×2 at 0.0000 0.9985 0.2500; neighbours 2 Si at 1.60 Å
Volume 218.8 Å³ per formula unit, formation energy −4421 kJ/mol

### Li2Fe4Si4O13
Space group P-1 (No. 2), 46 atoms in the conventional cell
Cell: a = 6.877 Å, b = 7.810 Å, c = 9.993 Å, α = 68.36 °, β = 80.69 °, γ = 77.78 °
Li ×2 at 0.7748 0.5079 0.8767; neighbours 5 O at 1.95–2.18 Å
Li ×2 at 0.2864 0.9371 0.5649; neighbours 5 O at 1.78–2.41 Å
Fe ×2 at 0.0816 0.1880 0.9926; neighbours 6 O at 2.06–2.32 Å
Fe ×2 at 0.5761 0.1919 0.9877; neighbours 6 O at 2.00–2.29 Å
Fe ×2 at 0.5824 0.5396 0.6228; neighbours 6 O at 2.09–2.18 Å
Fe ×2 at 0.0806 0.5527 0.6173; neighbours 6 O at 2.05–2.45 Å
Si ×2 at 0.2729 0.5737 0.8301; neighbours 4 O at 1.62–1.66 Å
Si ×2 at 0.7296 0.8511 0.7169; neighbours 4 O at 1.60–1.64 Å
Si ×2 at 0.3806 0.1472 0.7084; neighbours 4 O at 1.60–1.66 Å
Si ×2 at 0.9399 0.1511 0.7047; neighbours 4 O at 1.61–1.63 Å
O ×2 at 0.8785 0.1044 0.8761; neighbours 1 Si at 1.62 Å, 3 Fe at 2.16–2.29 Å
O ×2 at 0.2102 0.6947 0.9367; neighbours 1 Si at 1.62 Å, 1 Li at 1.95 Å, 2 Fe at 2.15–2.22 Å
O ×2 at 0.5000 0.4535 0.8524; neighbours 1 Si at 1.65 Å, 2 Fe at 2.00–2.15 Å, 1 Li at 2.09 Å
O ×2 at 0.0991 0.4492 0.8409; neighbours 1 Si at 1.66 Å, 2 Fe at 2.06–2.09 Å, 1 Li at 2.18 Å
O ×2 at 0.7132 0.7673 0.8893; neighbours 1 Si at 1.60 Å, 1 Li at 2.03 Å, 2 Fe at 2.13–2.19 Å
O ×2 at 0.3843 0.0883 0.8803; neighbours 1 Si at 1.61 Å, 3 Fe at 2.08–2.32 Å
O ×2 at 0.8701 0.3654 0.6033; neighbours 1 Si at 1.62 Å, 3 Fe at 2.05–2.32 Å
O ×2 at 0.4088 0.3564 0.6083; neighbours 1 Si at 1.60 Å, 3 Fe at 2.10–2.45 Å
O ×2 at 0.2886 0.6931 0.6569; neighbours 1 Si at 1.63 Å, 1 Li at 1.78 Å, 2 Fe at 2.14–2.17 Å
O ×2 at 0.7851 0.6865 0.6510; neighbours 1 Si at 1.60 Å, 2 Fe at 2.09–2.12 Å, 1 Li at 2.17 Å
O ×2 at 0.1781 0.1079 0.6716; neighbours 2 Si at 1.61 Å, 1 Li at 1.96 Å
O ×2 at 0.5276 0.9888 0.6478; neighbours 2 Si at 1.64–1.66 Å, 2 Li at 2.14–2.24 Å
O ×2 at 0.8823 0.0010 0.6460; neighbours 2 Si at 1.63 Å, 1 Li at 2.41 Å
Volume 242.8 Å³ per formula unit, formation energy −5531 kJ/mol

### Li2FeSiO5
Space group Pmc2_1 (No. 26), 36 atoms in the conventional cell
Cell: a = 8.892 Å, b = 4.506 Å, c = 8.954 Å
Li ×2 at 0.5000 0.5987 0.9988; neighbours 5 O at 1.88–2.10 Å
Li ×4 at 0.7102 0.0154 0.9952; neighbours 5 O at 1.95–2.27 Å
Li ×2 at 0.0000 0.9944 0.7555; neighbours 5 O at 2.06–2.43 Å
Fe ×2 at 0.5000 0.9606 0.7168; neighbours 5 O at 1.80–2.02 Å
Fe ×2 at 0.0000 0.3912 0.0032; neighbours 5 O at 1.65–1.84 Å
Si ×4 at 0.7497 0.4955 0.7519; neighbours 4 O at 1.59–1.66 Å
O ×2 at 0.5000 0.8129 0.5295; neighbours 1 Fe at 1.80 Å, 3 Li at 1.88–2.05 Å
O ×4 at 0.6512 0.7349 0.8405; neighbours 1 Si at 1.60 Å, 2 Li at 1.95–2.05 Å, 1 Fe at 2.02 Å
O ×4 at 0.6560 0.2574 0.6591; neighbours 1 Si at 1.59 Å, 2 Li at 1.97–2.10 Å, 1 Fe at 2.00 Å
O ×4 at 0.8578 0.2914 0.8620; neighbours 1 Si at 1.66 Å, 1 Fe at 1.84 Å, 2 Li at 2.07–2.17 Å
O ×4 at 0.8595 0.7031 0.6449; neighbours 1 Si at 1.66 Å, 1 Fe at 1.83 Å, 2 Li at 2.06–2.27 Å
O ×2 at 0.0000 0.2418 0.4999; neighbours 1 Fe at 1.65 Å, 1 Li at 2.43 Å
Volume 89.7 Å³ per formula unit, formation energy −1952 kJ/mol

### Li4FeSi2O7
Space group C2 (No. 5), 28 atoms in the conventional cell
Cell: a = 9.423 Å, b = 4.470 Å, c = 6.750 Å, β = 100.76 °
Li ×4 at 0.6491 0.5169 0.4372; neighbours 4 O at 1.90–2.14 Å
Li ×4 at 0.7124 0.0063 0.1481; neighbours 4 O at 1.90–2.04 Å
Fe ×2 at 0.5000 0.4999 0.0000; neighbours 4 O at 1.99 Å
Si ×4 at 0.5761 0.9907 0.7092; neighbours 4 O at 1.60–1.70 Å
O ×2 at 0.0000 0.6841 0.5000; neighbours 2 Si at 1.70 Å, 2 Li at 2.14 Å
O ×4 at 0.5514 0.7860 0.2284; neighbours 1 Si at 1.63 Å, 2 Li at 1.95–1.97 Å, 1 Fe at 1.99 Å
O ×4 at 0.6334 0.2289 0.8878; neighbours 1 Si at 1.62 Å, 2 Li at 1.96–2.04 Å, 1 Fe at 1.99 Å
O ×4 at 0.7052 0.7927 0.6556; neighbours 1 Si at 1.60 Å, 3 Li at 1.90–1.92 Å
Volume 139.7 Å³ per formula unit, formation energy −3576 kJ/mol

### Li3Fe2Si2O8
Space group P2_1 (No. 4), 30 atoms in the conventional cell
Cell: a = 5.088 Å, b = 10.847 Å, c = 6.088 Å, β = 90.96 °
Li ×2 at 0.5464 0.8347 0.2359; neighbours 4 O at 1.91–2.05 Å
Li ×2 at 0.9587 0.1711 0.7591; neighbours 4 O at 1.89–2.16 Å
Li ×2 at 0.0542 0.6700 0.7645; neighbours 4 O at 1.85–2.06 Å
Fe ×2 at 0.4428 0.5780 0.5062; neighbours 4 O at 1.84–1.93 Å
Fe ×2 at 0.0667 0.4184 0.0295; neighbours 4 O at 1.92–2.04 Å
Si ×2 at 0.9404 0.4127 0.5153; neighbours 4 O at 1.60–1.66 Å
Si ×2 at 0.5639 0.5825 0.0029; neighbours 4 O at 1.60–1.67 Å
O ×2 at 0.9480 0.8409 0.2687; neighbours 1 Si at 1.62 Å, 2 Li at 1.91–2.05 Å, 1 Fe at 2.00 Å
O ×2 at 0.0065 0.3343 0.3008; neighbours 1 Si at 1.60 Å, 1 Li at 1.85 Å, 1 Fe at 1.92 Å
O ×2 at 0.3760 0.9321 0.4590; neighbours 1 Si at 1.63 Å, 1 Fe at 1.84 Å, 1 Li at 1.94 Å
O ×2 at 0.0680 0.5529 0.4977; neighbours 1 Si at 1.66 Å, 1 Fe at 1.93 Å, 2 Li at 2.02–2.06 Å
O ×2 at 0.5354 0.1584 0.7742; neighbours 1 Si at 1.67 Å, 1 Fe at 1.92 Å, 2 Li at 1.96–2.16 Å
O ×2 at 0.4509 0.6535 0.7829; neighbours 1 Si at 1.64 Å, 1 Fe at 1.87 Å, 1 Li at 2.03 Å
O ×2 at 0.4541 0.4441 0.0091; neighbours 1 Si at 1.60 Å, 1 Li at 1.91 Å, 1 Fe at 2.00 Å
O ×2 at 0.8847 0.5851 0.0028; neighbours 1 Si at 1.63 Å, 2 Li at 1.89–1.93 Å, 1 Fe at 2.04 Å
Volume 168.0 Å³ per formula unit, formation energy −3547 kJ/mol

### LiFeSiO4
Space group Pca2_1 (No. 29), 56 atoms in the conventional cell
Cell: a = 10.310 Å, b = 5.120 Å, c = 12.605 Å
Li ×4 at 0.5479 0.0860 0.7551; neighbours 4 O at 1.99–2.07 Å
Li ×4 at 0.6962 0.5660 0.0022; neighbours 4 O at 2.01–2.08 Å
Fe ×4 at 0.5511 0.4008 0.3732; neighbours 4 O at 1.85–1.86 Å
Fe ×4 at 0.7096 0.0576 0.1279; neighbours 4 O at 1.85–1.87 Å
Si ×4 at 0.5411 0.8898 0.5038; neighbours 4 O at 1.63 Å
Si ×4 at 0.7009 0.5630 0.7493; neighbours 4 O at 1.63 Å
O ×4 at 0.4937 0.9471 0.8958; neighbours 1 Si at 1.64 Å, 1 Fe at 1.86 Å, 1 Li at 1.99 Å
O ×4 at 0.4887 0.5924 0.4879; neighbours 1 Si at 1.63 Å, 1 Fe at 1.86 Å, 1 Li at 2.08 Å
O ×4 at 0.5499 0.4759 0.7612; neighbours 1 Si at 1.63 Å, 1 Fe at 1.86 Å, 1 Li at 2.00 Å
O ×4 at 0.5327 0.9888 0.1077; neighbours 1 Si at 1.64 Å, 1 Fe at 1.87 Å, 1 Li at 2.07 Å
O ×4 at 0.7260 0.4710 0.3578; neighbours 1 Si at 1.63 Å, 1 Fe at 1.85 Å, 1 Li at 2.05 Å
O ×4 at 0.6979 0.9010 0.5185; neighbours 1 Si at 1.63 Å, 1 Fe at 1.86 Å, 1 Li at 2.04 Å
O ×4 at 0.7859 0.8788 0.2396; neighbours 1 Si at 1.63 Å, 1 Fe at 1.85 Å, 1 Li at 2.02 Å
O ×4 at 0.7393 0.4156 0.1455; neighbours 1 Si at 1.63 Å, 1 Fe at 1.87 Å, 1 Li at 2.01 Å
Volume 83.2 Å³ per formula unit, formation energy −1643 kJ/mol

---

## Fe2SiS4 polymorphs (±7 meV/atom)

A) P-3m1, 128.2 Å³ per formula unit, energy above the lowest 20 meV/atom
   Fe: 6 S at 2.46–2.57 Å
   Si: 4 S at 2.11–2.14 Å
   S: 1 Si at 2.11–2.14 Å, 3 Fe at 2.46–2.57 Å

B) P2/m, 116.3 Å³ per formula unit, energy above the lowest 178 meV/atom
   Fe: 6 S at 2.27–2.55 Å
   Si: 4 S at 2.12–2.14 Å
   S: 1 Si at 2.12–2.14 Å, 3 Fe at 2.27–2.55 Å

C) Pnma, 128.7 Å³ per formula unit, energy above the lowest 0 meV/atom
   Fe: 6 S at 2.45–2.60 Å
   Si: 4 S at 2.11–2.13 Å
   S: 1 Si at 2.11–2.13 Å, 3 Fe at 2.45–2.60 Å

D) Fd-3m, 122.6 Å³ per formula unit, energy above the lowest 67 meV/atom
   Fe: 6 S at 2.48 Å
   Si: 4 S at 2.16 Å
   S: 1 Si at 2.16 Å, 3 Fe at 2.48 Å

---

## Crystal structures (±6 kJ/mol per atom)

UFeSi2
Space group Cmcm (No. 63), 16 atoms in the conventional cell
Cell: a = 3.887 Å, b = 16.538 Å, c = 3.956 Å
U ×4 at 0.5000 0.8910 0.2500
Fe ×4 at 0.5000 0.6730 0.2500
Si ×4 at 0.5000 0.5380 0.2500
Si ×4 at 0.0000 0.7505 0.2500
Volume 63.6 Å³ per formula unit, formation energy -187 kJ/mol

UFeSi
Space group Pnma (No. 62), 12 atoms in the conventional cell
Cell: a = 7.121 Å, b = 4.006 Å, c = 6.515 Å
U ×4 at 0.5136 0.7500 0.3411
Fe ×4 at 0.3684 0.7500 0.9382
Si ×4 at 0.6954 0.7500 0.8831
Volume 46.5 Å³ per formula unit, formation energy -147 kJ/mol

VFe3Si4
Space group R3 (No. 146), 24 atoms in the conventional cell
Cell: a = 6.371 Å, c = 7.896 Å
V ×3 at 0.3333 0.6667 0.0315
Fe ×9 at 0.4172 0.0671 0.2126
Si ×3 at 0.3333 0.6667 0.3323
Si ×9 at 0.2287 0.2616 0.1106
Volume 92.5 Å³ per formula unit, formation energy -263 kJ/mol

WFeSi
Space group Amm2 (No. 38), 24 atoms in the conventional cell
Cell: a = 7.628 Å, b = 4.848 Å, c = 8.023 Å
Fe ×2 at 0.5000 0.5000 0.6687
Fe ×4 at 0.5000 0.7406 0.9118
Fe ×2 at 0.0000 0.5000 0.3507
Si ×4 at 0.0000 0.2590 0.0958
Si ×4 at 0.2606 0.5000 0.4890
W ×4 at 0.1883 0.5000 0.8321
W ×4 at 0.3151 0.5000 0.1622
Volume 37.1 Å³ per formula unit, formation energy -49 kJ/mol